Crystal structures (computed, from a machine-learned potential, ±1.2 kcal/mol per atom)

LiBaLaTeO6
Space group F-43m (No. 216), 40 atoms in the conventional cell
Cell: a = 7.947 Å
Ba ×4 at 0.2500 0.2500 0.7500
Li ×4 at 0.0000 0.0000 0.0000
La ×4 at 0.7500 0.7500 0.2500
Te ×4 at 0.0000 0.5000 0.0000
O ×24 at 0.7601 0.5000 0.0000
Volume 125.5 Å³ per formula unit, formation energy -595 kcal/mol
Same arrangement of atoms: BaPrEuNbO6, NaSrBiTiO6, SrSmEuNbO6, SrEuCrHfO6

---

BaMg6La
Space group P-6m2 (No. 187), 8 atoms in the conventional cell
Cell: a = 7.128 Å, c = 5.337 Å
Ba ×1 at 0.0000 0.0000 0.5000
La ×1 at 0.3333 0.6667 0.0000
Mg ×3 at 0.3661 0.1830 0.0000
Mg ×3 at 0.9901 0.4951 0.5000
Volume 234.8 Å³ per formula unit, formation energy -9 kcal/mol
Same arrangement of atoms: RbMg6Zr, RbMg6Hf, CsMg6Ti

---

BaMg14La
Space group Pm (No. 6), 16 atoms in the conventional cell
Cell: a = 7.262 Å, b = 7.216 Å, c = 7.899 Å, β = 90.05 °
Ba ×1 at 0.8741 0.5000 0.1265
La ×1 at 0.3754 0.0000 0.1234
Mg ×1 at 0.3740 0.0000 0.6275
Mg ×1 at 0.8757 0.5000 0.6233
Mg ×1 at 0.3746 0.5000 0.1029
Mg ×1 at 0.3747 0.5000 0.6986
Mg ×1 at 0.8750 0.0000 0.1468
Mg ×1 at 0.8762 0.0000 0.5514
Mg ×2 at 0.1600 0.7250 0.4051
Mg ×2 at 0.0981 0.7827 0.8449
Mg ×2 at 0.5906 0.2742 0.4062
Mg ×2 at 0.6519 0.2167 0.8436
Volume 413.9 Å³ per formula unit, formation energy -8 kcal/mol

---

Ba2MgLa2MnW2O12
Space group C2/m (No. 12), 40 atoms in the conventional cell
Cell: a = 9.981 Å, b = 5.768 Å, c = 9.879 Å, β = 107.74 °
Ba ×4 at 0.1283 0.0000 0.4055
La ×4 at 0.2754 0.0000 0.8480
Mg ×2 at 0.5000 0.0000 0.5000
Mn ×2 at 0.0000 0.0000 0.0000
W ×4 at 0.3860 0.0000 0.2202
O ×4 at 0.4123 0.0000 0.6758
O ×8 at 0.6026 0.2384 0.9161
O ×4 at 0.8102 0.0000 0.8341
O ×8 at 0.6256 0.2442 0.6332
Volume 270.9 Å³ per formula unit, formation energy -1322 kcal/mol

---

BaMg5La7Nb3O24
Space group Cm (No. 8), 80 atoms in the conventional cell
Cell: a = 18.704 Å, b = 5.589 Å, c = 9.738 Å, β = 100.34 °
Ba ×2 at 0.1888 0.5000 0.5645
La ×2 at 0.0535 0.5000 0.1849
La ×2 at 0.0629 0.0000 0.6800
La ×2 at 0.3223 0.5000 0.9513
La ×2 at 0.3200 0.0000 0.4161
La ×2 at 0.1948 0.0000 0.0615
La ×2 at 0.4291 0.5000 0.3035
La ×2 at 0.4323 0.0000 0.8312
Mg ×2 at 0.0017 0.0000 0.0021
Mg ×2 at 0.0003 0.5000 0.5000
Mg ×2 at 0.3746 0.0000 0.1235
Mg ×2 at 0.2503 0.0000 0.7499
Mg ×2 at 0.2481 0.5000 0.2468
Nb ×2 at 0.1252 0.0000 0.3736
Nb ×2 at 0.1243 0.5000 0.8772
Nb ×2 at 0.3754 0.5000 0.6242
O ×4 at 0.0727 0.2377 0.4698
O ×2 at 0.0414 0.0000 0.2154
O ×2 at 0.2089 0.0000 0.5309
O ×4 at 0.1706 0.7571 0.7870
O ×4 at 0.3269 0.7431 0.7227
O ×4 at 0.0761 0.7441 0.9760
O ×2 at 0.0415 0.5000 0.7174
O ×2 at 0.2079 0.5000 0.0337
O ×4 at 0.3209 0.2502 0.2180
O ×4 at 0.1714 0.2478 0.2755
O ×4 at 0.4285 0.2506 0.0290
O ×2 at 0.2927 0.0000 0.9535
O ×2 at 0.4558 0.0000 0.2960
O ×4 at 0.4266 0.7458 0.5322
O ×2 at 0.3018 0.5000 0.4572
O ×2 at 0.4590 0.5000 0.7854
Volume 500.7 Å³ per formula unit, formation energy -3157 kcal/mol

---

Ba2MgLaNbO6
Space group P1 (No. 1), 11 atoms in the conventional cell
Cell: a = 5.553 Å, b = 6.501 Å, c = 6.628 Å, α = 114.08 °, β = 91.31 °, γ = 114.76 °
Ba ×1 at 0.8420 0.0301 0.2706
Ba ×1 at 0.2403 0.8350 0.5088
La ×1 at 0.5543 0.5322 0.6686
Mg ×1 at 0.5133 0.3391 0.1231
Nb ×1 at 0.9618 0.3420 0.8725
O ×1 at 0.6490 0.6813 0.4097
O ×1 at 0.0971 0.4870 0.6586
O ×1 at 0.2366 0.2267 0.8462
O ×1 at 0.6823 0.0903 0.9338
O ×1 at 0.8094 0.5709 0.9967
O ×1 at 0.3929 0.1674 0.3365
Volume 192.9 Å³ per formula unit, formation energy -732 kcal/mol

---

BaMgNiLaRuO6
Space group R3 (No. 146), 33 atoms in the conventional cell
Cell: a = 5.794 Å, c = 15.282 Å
Ba ×3 at 0.3333 0.6667 0.4512
La ×3 at 0.6667 0.3333 0.5609
Mg ×3 at 0.0000 0.0000 0.5737
Ni ×3 at 0.0000 0.0000 0.4145
Ru ×3 at 0.6667 0.3333 0.3481
O ×9 at 0.0833 0.7294 0.6024
O ×9 at 0.7720 0.6399 0.4323
Volume 148.1 Å³ per formula unit, formation energy -549 kcal/mol

---

BaMgLaRuO6
Space group I-4 (No. 82), 20 atoms in the conventional cell
Cell: a = 5.572 Å, c = 8.026 Å
Ba ×2 at 0.5000 0.5000 0.5000
La ×2 at 0.5000 0.5000 0.0000
Mg ×2 at 0.0000 0.5000 0.7500
Ru ×2 at 0.5000 0.0000 0.7500
O ×4 at 0.5000 0.0000 0.5074
O ×8 at 0.7018 0.7155 0.7647
Volume 124.6 Å³ per formula unit, formation energy -608 kcal/mol